Relaxed crystal structures (calculated, from a machine-learned potential, ±5 kJ/mol per atom)

LiCoSbO4
Space group Imma (No. 74), 28 atoms in the conventional cell
Cell: a = 5.942 Å, b = 6.092 Å, c = 8.714 Å
Li ×4 at 0.0000 0.7500 0.3538; neighbours 4 O at 1.99–2.07 Å
Co ×4 at 0.2500 0.7500 0.7500; neighbours 6 O at 2.07–2.18 Å
Sb ×4 at 0.0000 0.0000 0.0000; neighbours 6 O at 1.94–2.03 Å
O ×8 at 0.2747 0.7500 0.5003; neighbours 2 Sb at 2.03 Å, 1 Li at 2.07 Å, 1 Co at 2.18 Å
O ×8 at 0.5000 0.5177 0.7221; neighbours 1 Sb at 1.94 Å, 1 Li at 1.99 Å, 2 Co at 2.07 Å
Volume 78.9 Å³ per formula unit, formation energy -1183 kJ/mol

CaFeSi2O6
Space group P2_1/c (No. 14), 40 atoms in the conventional cell
Cell: a = 9.810 Å, b = 8.962 Å, c = 5.224 Å, β = 104.58 °
Ca ×4 at 0.2472 0.5512 0.7456; neighbours 8 O at 2.33–2.68 Å
Fe ×4 at 0.7484 0.6582 0.7479; neighbours 6 O at 2.05–2.17 Å
Si ×4 at 0.4603 0.6566 0.2662; neighbours 4 O at 1.59–1.68 Å
Si ×4 at 0.9642 0.1576 0.2700; neighbours 4 O at 1.58–1.68 Å
O ×4 at 0.8672 0.8373 0.6512; neighbours 1 Si at 1.60 Å, 2 Fe at 2.12–2.14 Å, 1 Ca at 2.35 Å
O ×4 at 0.3716 0.3435 0.6531; neighbours 1 Si at 1.60 Å, 2 Fe at 2.13–2.17 Å, 1 Ca at 2.34 Å
O ×4 at 0.1087 0.5023 0.3217; neighbours 1 Si at 1.58 Å, 1 Fe at 2.10 Å, 1 Ca at 2.33 Å
O ×4 at 0.6167 0.0029 0.3267; neighbours 1 Si at 1.59 Å, 1 Fe at 2.05 Å, 1 Ca at 2.34 Å
O ×4 at 0.3981 0.7291 0.5078; neighbours 2 Si at 1.67–1.68 Å, 2 Ca at 2.63–2.68 Å
O ×4 at 0.9005 0.2293 0.5101; neighbours 2 Si at 1.66–1.68 Å, 2 Ca at 2.60–2.68 Å
Volume 111.1 Å³ per formula unit, formation energy -2866 kJ/mol

VOF
Space group Pmmn (No. 59), 6 atoms in the conventional cell, origin choice 2
Cell: a = 3.107 Å, b = 3.782 Å, c = 5.584 Å
V ×2 at 0.2500 0.7500 0.6678; neighbours 4 O at 1.96–2.05 Å, 2 F at 1.98 Å
O ×2 at 0.7500 0.7500 0.4274; neighbours 4 V at 1.96–2.05 Å
F ×2 at 0.7500 0.7500 0.8869; neighbours 2 V at 1.98 Å
Volume 32.8 Å³ per formula unit, formation energy -808 kJ/mol

K3AgC4N4S4
Space group P2_1/c (No. 14), 64 atoms in the conventional cell
Cell: a = 14.233 Å, b = 12.713 Å, c = 7.676 Å, β = 103.19 °
K ×4 at 0.9741 0.2570 0.4649; neighbours 2 N at 2.71–2.75 Å, 6 S at 3.26–3.61 Å
K ×4 at 0.3009 0.0073 0.6508; neighbours 3 N at 2.78–2.92 Å, 4 S at 3.20–3.52 Å
K ×4 at 0.4774 0.2571 0.9048; neighbours 5 N at 2.82–2.88 Å, 2 S at 3.32–3.39 Å
Ag ×4 at 0.2211 0.5140 0.6312; neighbours 4 S at 2.57–2.60 Å
C ×4 at 0.7773 0.7265 0.2123; neighbours 1 N at 1.17 Å, 1 S at 1.66 Å
C ×4 at 0.6881 0.2526 0.1925; neighbours 1 N at 1.17 Å, 1 S at 1.66 Å
C ×4 at 0.0570 0.0291 0.7579; neighbours 1 N at 1.17 Å, 1 S at 1.66 Å
C ×4 at 0.5405 0.4727 0.2599; neighbours 1 N at 1.17 Å, 1 S at 1.66 Å
S ×4 at 0.3871 0.4429 0.6100; neighbours 1 C at 1.66 Å, 1 Ag at 2.57 Å, 3 K at 3.32–3.52 Å
S ×4 at 0.1433 0.3690 0.7908; neighbours 1 C at 1.66 Å, 1 Ag at 2.60 Å, 3 K at 3.37–3.51 Å
S ×4 at 0.8721 0.0745 0.1830; neighbours 1 C at 1.66 Å, 1 Ag at 2.59 Å, 3 K at 3.20–3.28 Å
S ×4 at 0.2215 0.8267 0.3392; neighbours 1 C at 1.66 Å, 1 Ag at 2.58 Å, 3 K at 3.32–3.61 Å
N ×4 at 0.3751 0.6983 0.2865; neighbours 1 C at 1.17 Å, 3 K at 2.88–2.92 Å
N ×4 at 0.9938 0.8986 0.2863; neighbours 1 C at 1.17 Å, 2 K at 2.71–2.75 Å
N ×4 at 0.2789 0.2935 0.2857; neighbours 1 C at 1.17 Å, 2 K at 2.78–2.84 Å
N ×4 at 0.4878 0.4138 0.1679; neighbours 1 C at 1.17 Å, 3 K at 2.82–2.86 Å
Volume 338.1 Å³ per formula unit, formation energy -512 kJ/mol

Zn2CoIrO6
Space group P2_1/c (No. 14), 20 atoms in the conventional cell
Cell: a = 5.049 Å, b = 5.092 Å, c = 8.936 Å, β = 124.17 °
Zn ×4 at 0.2561 0.5378 0.2502; neighbours 4 O at 1.99–2.03 Å
Co ×2 at 0.5000 0.0000 0.5000; neighbours 6 O at 1.90–1.95 Å
Ir ×2 at 0.0000 0.0000 0.0000; neighbours 6 O at 1.95–2.01 Å
O ×4 at 0.6302 0.0786 0.7459; neighbours 1 Co at 1.95 Å, 2 Zn at 2.00–2.03 Å, 1 Ir at 2.01 Å
O ×4 at 0.2647 0.3175 0.4377; neighbours 1 Co at 1.90 Å, 1 Ir at 1.95 Å, 1 Zn at 2.00 Å
O ×4 at 0.8834 0.3257 0.0636; neighbours 1 Co at 1.90 Å, 1 Ir at 1.95 Å, 1 Zn at 1.99 Å
Volume 95.0 Å³ per formula unit, formation energy -1157 kJ/mol

LiFeSi2O6
Space group P1 (No. 1), 80 atoms in the conventional cell
Cell: a = 5.180 Å, b = 8.885 Å, c = 18.077 Å, α = 89.98 °, β = 89.99 °, γ = 89.94 °
Li: neighbours 4 to 6 O at 1.94–2.46 Å
Fe: neighbours 4 to 6 O at 1.87–2.50 Å
Si: neighbours 4 O at 1.59–1.65 Å
O: neighbours 1 to 2 Si at 1.59–1.65 Å, 0 to 2 Fe at 1.87–2.50 Å, 0 to 2 Li at 1.94–2.46 Å
Volume 104.0 Å³ per formula unit, formation energy -2593 kJ/mol

Mg6GaC
Space group Amm2 (No. 38), 16 atoms in the conventional cell
Cell: a = 3.561 Å, b = 8.511 Å, c = 9.803 Å
Mg ×4 at 0.0000 0.2576 0.6430; neighbours 1 C at 2.39 Å, 8 Mg at 2.74–3.21 Å, 2 Ga at 3.22–3.27 Å
Mg ×4 at 0.5000 0.1666 0.3826; neighbours 2 C at 2.55 Å, 8 Mg at 2.84–3.49 Å
Mg ×2 at 0.5000 0.0000 0.6756; neighbours 2 Ga at 2.76 Å, 8 Mg at 2.84–3.49 Å
Mg ×2 at 0.5000 0.0000 0.1161; neighbours 2 C at 2.31 Å, 6 Mg at 2.74–2.97 Å, 2 Ga at 2.84 Å
Ga ×2 at 0.0000 0.0000 0.8910; neighbours 8 Mg at 2.76–3.27 Å
C ×2 at 0.0000 0.0000 0.2658; neighbours 8 Mg at 2.31–2.55 Å
Volume 148.5 Å³ per formula unit, formation energy 186 kJ/mol

CeEr
Space group R3m (No. 160), 18 atoms in the conventional cell
Cell: a = 3.524 Å, c = 51.804 Å
Ce ×3 at 0.0000 0.0000 0.0017; neighbours 3 Er at 3.50 Å, 12 Ce at 3.52–5.05 Å
Ce ×3 at 0.3333 0.6667 0.1660; neighbours 6 Er at 3.51 Å, 6 Ce at 3.52 Å
Ce ×3 at 0.3333 0.6667 0.2773; neighbours 12 Ce at 3.52–5.05 Å, 3 Er at 3.54 Å
Er ×3 at 0.0000 0.0000 0.1106; neighbours 9 Er at 3.45–3.52 Å, 3 Ce at 3.52 Å
Er ×3 at 0.6667 0.3333 0.2213; neighbours 6 Ce at 3.51–3.54 Å, 6 Er at 3.52 Å
Er ×3 at 0.3333 0.6667 0.0568; neighbours 9 Er at 3.45–3.52 Å, 3 Ce at 3.50 Å
Volume 61.9 Å³ per formula unit, formation energy 1 kJ/mol